Crystal structures (computed, from a machine-learned potential, ±3 kJ/mol per atom)

Tl2Cd2S3O12
Space group P2_12_12_1 (No. 19), 76 atoms in the conventional cell
Cell: a = 10.264 Å, b = 10.283 Å, c = 10.377 Å
Tl ×4 at 0.5599 0.4632 0.9488; neighbours 6 O at 2.70–3.13 Å
Tl ×4 at 0.6871 0.1701 0.3173; neighbours 8 O at 2.87–3.08 Å
Cd ×4 at 0.9231 0.3972 0.0956; neighbours 6 O at 2.22–2.33 Å
Cd ×4 at 0.1688 0.6862 0.8414; neighbours 6 O at 2.24–2.31 Å
S ×4 at 0.6331 0.5058 0.2884; neighbours 4 O at 1.46–1.48 Å
S ×4 at 0.2403 0.3809 0.0072; neighbours 4 O at 1.47 Å
S ×4 at 0.4734 0.7866 0.8735; neighbours 4 O at 1.47–1.48 Å
O ×4 at 0.2578 0.9396 0.2759; neighbours 1 S at 1.47 Å, 1 Cd at 2.33 Å, 1 Tl at 2.99 Å
O ×4 at 0.9732 0.5871 0.8077; neighbours 1 S at 1.46 Å, 1 Cd at 2.28 Å, 1 Tl at 2.99 Å
O ×4 at 0.3197 0.0559 0.0864; neighbours 1 S at 1.48 Å, 1 Cd at 2.22 Å, 1 Tl at 2.70 Å
O ×4 at 0.3298 0.3010 0.9292; neighbours 1 S at 1.48 Å, 1 Cd at 2.27 Å, 2 Tl at 2.90–2.96 Å
O ×4 at 0.4931 0.4181 0.6743; neighbours 1 S at 1.48 Å, 1 Cd at 2.24 Å, 1 Tl at 2.97 Å
O ×4 at 0.9297 0.2546 0.4700; neighbours 1 S at 1.47 Å, 1 Cd at 2.31 Å, 2 Tl at 2.91–3.08 Å
O ×4 at 0.3926 0.6714 0.4937; neighbours 1 S at 1.47 Å, 1 Cd at 2.28 Å, 1 Tl at 3.10 Å
O ×4 at 0.2172 0.6160 0.6423; neighbours 1 S at 1.47 Å, 1 Cd at 2.24 Å, 1 Tl at 2.99 Å
O ×4 at 0.7529 0.0152 0.5431; neighbours 1 S at 1.48 Å, 1 Cd at 2.27 Å, 1 Tl at 2.91 Å
O ×4 at 0.6583 0.2887 0.5689; neighbours 1 S at 1.48 Å, 1 Cd at 2.27 Å, 1 Tl at 2.90 Å
O ×4 at 0.4142 0.1154 0.2909; neighbours 1 S at 1.48 Å, 1 Cd at 2.27 Å, 2 Tl at 2.87–3.13 Å
O ×4 at 0.9743 0.8065 0.2334; neighbours 1 S at 1.47 Å, 1 Cd at 2.26 Å
Volume 273.8 Å³ per formula unit, formation energy -2850 kJ/mol

---

HgGa2O4
Space group Pnma (No. 62), 28 atoms in the conventional cell
Cell: a = 9.154 Å, b = 2.964 Å, c = 10.683 Å
Ga ×4 at 0.0828 0.2500 0.6056; neighbours 6 O at 1.96–2.03 Å
Ga ×4 at 0.0658 0.2500 0.1125; neighbours 6 O at 1.96–2.03 Å
Hg ×4 at 0.2430 0.2500 0.3467; neighbours 8 O at 2.37–2.57 Å
O ×4 at 0.0280 0.7500 0.7165; neighbours 3 Ga at 1.96–2.02 Å, 2 Hg at 2.52–2.57 Å
O ×4 at 0.0777 0.2500 0.9292; neighbours 3 Ga at 1.96–2.03 Å, 2 Hg at 2.38 Å
O ×4 at 0.1135 0.7500 0.4790; neighbours 3 Ga at 2.01–2.03 Å, 2 Hg at 2.37 Å
O ×4 at 0.2045 0.7500 0.1529; neighbours 3 Ga at 2.00 Å, 2 Hg at 2.57 Å
Volume 72.5 Å³ per formula unit, formation energy -1122 kJ/mol